Crystal structures (calculated, ±3 kJ/mol per atom)

### La2Nb2N2O5
Space group P1 (No. 1), 22 atoms in the conventional cell
Cell: a = 7.503 Å, b = 7.516 Å, c = 7.540 Å, α = 90.21 °, β = 119.58 °, γ = 119.77 °
La ×1 at 0.2549 0.6282 0.8807; neighbours 2 N at 2.28–2.71 Å, 6 O at 2.33–2.70 Å
La ×1 at 0.7467 0.6271 0.3688; neighbours 3 N at 2.29–2.78 Å, 5 O at 2.34–2.69 Å
La ×1 at 0.2543 0.6316 0.3753; neighbours 3 N at 2.29–2.75 Å, 5 O at 2.34–2.70 Å
La ×1 at 0.7513 0.1235 0.3770; neighbours 2 N at 2.28–2.69 Å, 6 O at 2.33–2.74 Å
Nb ×1 at 0.7771 0.1382 0.9058; neighbours 1 N at 1.84 Å, 5 O at 1.99–2.27 Å
Nb ×1 at 0.2563 0.1152 0.3688; neighbours 4 O at 1.94–2.10 Å, 2 N at 2.08–2.10 Å
Nb ×1 at 0.7152 0.6056 0.8457; neighbours 2 N at 1.85–2.09 Å, 4 O at 1.98–2.31 Å
Nb ×1 at 0.2266 0.0980 0.8601; neighbours 1 N at 1.84 Å, 5 O at 1.98–2.26 Å
N ×1 at 0.9989 0.1922 0.1929; neighbours 2 Nb at 1.84–2.10 Å, 2 La at 2.69–2.75 Å
N ×1 at 0.4981 0.4421 0.5559; neighbours 2 Nb at 1.85–2.08 Å, 2 La at 2.72 Å
N ×1 at 0.5011 0.7541 0.2495; neighbours 4 La at 2.28 Å
N ×1 at 0.0034 0.8118 0.8117; neighbours 2 Nb at 1.84–2.09 Å, 2 La at 2.71–2.78 Å
O ×1 at 0.6012 0.8063 0.7997; neighbours 2 Nb at 2.03–2.07 Å, 2 La at 2.65 Å
O ×1 at 0.0017 0.2007 0.8023; neighbours 2 Nb at 2.05 Å, 2 La at 2.66 Å
O ×1 at 0.0084 0.8055 0.2094; neighbours 2 Nb at 1.95–2.31 Å, 2 La at 2.61 Å
O ×1 at 0.3964 0.1963 0.1962; neighbours 2 Nb at 1.97–2.11 Å, 2 La at 2.67–2.69 Å
O ×1 at 0.0014 0.5012 0.5037; neighbours 4 La at 2.33 Å
O ×1 at 0.5006 0.0546 0.5473; neighbours 2 Nb at 1.94–2.27 Å, 2 La at 2.62–2.64 Å
O ×1 at 0.8906 0.4470 0.9477; neighbours 2 Nb at 1.99–2.08 Å, 2 La at 2.69 Å
O ×1 at 0.5010 0.0591 0.9431; neighbours 2 Nb at 2.01 Å, 2 La at 2.70–2.74 Å
O ×1 at 0.1096 0.0538 0.5539; neighbours 2 Nb at 1.98–2.10 Å, 2 La at 2.67 Å
O ×1 at 0.5051 0.4579 0.9545; neighbours 2 Nb at 1.98–2.26 Å, 2 La at 2.60–2.61 Å
Volume 151.6 Å³ per formula unit, formation energy -2873 kJ/mol

---

### La2Nb2N2O5
Space group Cc (No. 9), 44 atoms in the conventional cell
Cell: a = 4.149 Å, b = 25.914 Å, c = 5.516 Å, β = 90.05 °
La ×4 at 0.9953 0.7039 0.0278; neighbours 8 O at 2.43–3.23 Å, 2 N at 2.78–3.29 Å
La ×4 at 0.9907 0.5556 0.4573; neighbours 8 O at 2.42–3.31 Å, 4 N at 2.59–2.78 Å
Nb ×4 at 0.9682 0.9428 0.4687; neighbours 2 N at 1.87–2.30 Å, 4 O at 1.91–2.13 Å
Nb ×4 at 0.9591 0.8371 0.9959; neighbours 2 N at 1.86–2.31 Å, 4 O at 1.90–2.20 Å
N ×4 at 0.0208 0.5482 0.9593; neighbours 2 Nb at 1.87–2.30 Å, 3 La at 2.69–2.78 Å
N ×4 at 0.0141 0.6552 0.4772; neighbours 2 Nb at 1.86–2.31 Å, 3 La at 2.59–3.29 Å
O ×4 at 0.0178 0.9870 0.7709; neighbours 2 Nb at 2.03–2.13 Å, 4 La at 2.47–3.31 Å
O ×4 at 0.0081 0.9100 0.1450; neighbours 2 Nb at 1.98–2.07 Å, 2 La at 2.42–2.54 Å
O ×4 at 0.0017 0.7802 0.7706; neighbours 1 Nb at 1.94 Å, 3 La at 2.43–2.52 Å
O ×4 at 0.0239 0.8829 0.6646; neighbours 2 Nb at 1.91–2.20 Å, 4 La at 2.98–3.23 Å
O ×4 at 0.0002 0.7940 0.2733; neighbours 1 Nb at 1.90 Å, 3 La at 2.49–2.70 Å
Volume 148.3 Å³ per formula unit, formation energy -2914 kJ/mol

---

### La2Nb2N2O5
Space group P1 (No. 1), 44 atoms in the conventional cell
Cell: a = 5.669 Å, b = 7.934 Å, c = 13.498 Å, α = 81.50 °, β = 89.46 °, γ = 89.96 °
La ×1 at 0.6551 0.8619 0.5727; neighbours 3 N at 2.44 Å, 4 O at 2.45–2.61 Å
La ×1 at 0.2423 0.7821 0.9082; neighbours 2 N at 2.38–2.67 Å, 8 O at 2.43–3.15 Å
La ×1 at 0.7472 0.7271 0.1195; neighbours 10 O at 2.43–3.31 Å, 2 N at 2.54–3.22 Å
La ×1 at 0.2176 0.6608 0.3729; neighbours 8 O at 2.45–3.33 Å, 1 N at 2.49 Å
La ×1 at 0.7118 0.3351 0.6141; neighbours 2 N at 2.40–2.47 Å, 7 O at 2.57–3.32 Å
La ×1 at 0.2526 0.2687 0.8860; neighbours 9 O at 2.46–3.36 Å, 3 N at 2.47–2.91 Å
La ×1 at 0.7369 0.2195 0.0985; neighbours 5 N at 2.41–3.09 Å, 5 O at 2.44–2.94 Å
La ×1 at 0.1666 0.1409 0.4274; neighbours 3 O at 2.42–2.62 Å, 4 N at 2.47–2.69 Å
Nb ×1 at 0.7044 0.9251 0.3251; neighbours 3 N at 1.84–2.07 Å, 3 O at 1.95–2.41 Å
Nb ×1 at 0.2596 0.9735 0.1169; neighbours 3 N at 1.86–2.15 Å, 3 O at 1.96–2.19 Å
Nb ×1 at 0.2072 0.5832 0.6748; neighbours 6 O at 1.81–2.41 Å
Nb ×1 at 0.7420 0.5280 0.8827; neighbours 6 O at 1.86–2.25 Å
Nb ×1 at 0.2355 0.4637 0.1169; neighbours 5 O at 1.90–2.29 Å, 1 N at 1.90 Å
Nb ×1 at 0.7155 0.4033 0.3250; neighbours 5 O at 1.85–2.30 Å, 1 N at 1.91 Å
Nb ×1 at 0.7467 0.0324 0.8831; neighbours 4 O at 1.89–2.20 Å, 2 N at 1.94–2.05 Å
Nb ×1 at 0.2041 0.0748 0.6742; neighbours 3 N at 1.84–2.13 Å, 3 O at 2.12–2.53 Å
N ×1 at 0.4501 0.9089 0.4114; neighbours 1 Nb at 1.84 Å, 3 La at 2.46–2.49 Å
N ×1 at 0.5417 0.9721 0.1870; neighbours 2 Nb at 1.86–2.07 Å, 2 La at 2.41–2.54 Å
N ×1 at 0.4698 0.0290 0.9825; neighbours 2 Nb at 2.05–2.15 Å, 4 La at 2.47–3.22 Å
N ×1 at 0.4362 0.1272 0.5733; neighbours 1 Nb at 1.89 Å, 3 La at 2.40–2.49 Å
N ×1 at 0.1912 0.2315 0.1023; neighbours 2 Nb at 1.90–2.06 Å, 3 La at 2.58–3.09 Å
N ×1 at 0.7965 0.1788 0.3027; neighbours 2 Nb at 1.91–2.06 Å, 2 La at 2.69–2.75 Å
N ×1 at 0.0564 0.0286 0.8215; neighbours 2 Nb at 1.94–2.13 Å, 2 La at 2.38–2.48 Å
N ×1 at 0.9491 0.0830 0.5900; neighbours 1 Nb at 1.84 Å, 3 La at 2.46–2.49 Å
O ×1 at 0.3044 0.8148 0.7004; neighbours 2 Nb at 2.00–2.12 Å, 2 La at 2.61–2.80 Å
O ×1 at 0.6912 0.7730 0.8845; neighbours 2 Nb at 1.97–2.08 Å, 3 La at 2.56–3.16 Å
O ×1 at 0.9400 0.8656 0.4285; neighbours 1 Nb at 1.95 Å, 3 La at 2.45–2.53 Å
O ×1 at 0.9571 0.9593 0.0184; neighbours 2 Nb at 2.19 Å, 4 La at 2.43–3.27 Å
O ×1 at 0.0408 0.8742 0.2227; neighbours 2 Nb at 1.96–2.41 Å, 2 La at 2.57–2.65 Å
O ×1 at 0.9263 0.6209 0.6136; neighbours 1 Nb at 1.81 Å, 2 La at 2.45–2.57 Å
O ×1 at 0.0568 0.5628 0.8204; neighbours 2 Nb at 1.97–2.12 Å, 2 La at 2.48–2.62 Å
O ×1 at 0.3189 0.7242 0.0871; neighbours 2 Nb at 2.10 Å, 3 La at 2.43–3.27 Å
O ×1 at 0.6559 0.6728 0.3011; neighbours 2 Nb at 2.09–2.14 Å, 3 La at 2.48–3.33 Å
O ×1 at 0.4175 0.5853 0.5665; neighbours 1 Nb at 1.87 Å, 3 La at 2.59–2.84 Å
O ×1 at 0.4810 0.4759 0.9805; neighbours 2 Nb at 1.98–2.29 Å, 4 La at 2.58–3.31 Å
O ×1 at 0.5474 0.5010 0.7757; neighbours 2 Nb at 1.86–2.41 Å, 2 La at 2.75–2.86 Å
O ×1 at 0.0339 0.4980 0.2251; neighbours 2 Nb at 1.90–2.30 Å, 2 La at 2.69–2.75 Å
O ×1 at 0.9730 0.5409 0.0160; neighbours 2 Nb at 2.06–2.25 Å, 4 La at 2.52–3.36 Å
O ×1 at 0.9194 0.4173 0.4355; neighbours 1 Nb at 1.91 Å, 3 La at 2.61–2.67 Å
O ×1 at 0.1594 0.3336 0.6977; neighbours 2 Nb at 1.98–2.14 Å, 3 La at 2.58–3.32 Å
O ×1 at 0.8244 0.2803 0.9142; neighbours 2 Nb at 2.00–2.12 Å, 3 La at 2.46–3.27 Å
O ×1 at 0.5510 0.4414 0.1793; neighbours 2 Nb at 1.98–2.17 Å, 2 La at 2.44–2.54 Å
O ×1 at 0.4227 0.3859 0.3880; neighbours 1 Nb at 1.85 Å, 2 La at 2.42–2.45 Å
O ×1 at 0.5580 0.1336 0.7762; neighbours 2 Nb at 1.89–2.53 Å, 2 La at 2.60–2.65 Å
Volume 150.1 Å³ per formula unit, formation energy -2895 kJ/mol

---

### La2Nb2N2O5
Space group P1 (No. 1), 44 atoms in the conventional cell
Cell: a = 5.642 Å, b = 7.968 Å, c = 13.462 Å, α = 98.46 °, β = 90.32 °, γ = 90.06 °
La ×1 at 0.3269 0.1398 0.5739; neighbours 4 O at 2.42–2.58 Å, 3 N at 2.45–2.66 Å
La ×1 at 0.7624 0.2249 0.9039; neighbours 2 N at 2.42–2.74 Å, 8 O at 2.43–3.16 Å
La ×1 at 0.2583 0.2800 0.1208; neighbours 10 O at 2.43–3.34 Å, 2 N at 2.56 Å
La ×1 at 0.7693 0.3453 0.3843; neighbours 10 O at 2.42–3.40 Å
La ×1 at 0.2665 0.6617 0.6155; neighbours 2 N at 2.46 Å, 7 O at 2.51–3.35 Å
La ×1 at 0.7524 0.7255 0.8815; neighbours 10 O at 2.46–3.39 Å, 2 N at 2.55–2.93 Å
La ×1 at 0.2631 0.7747 0.0985; neighbours 5 N at 2.45–3.12 Å, 6 O at 2.48–3.39 Å
La ×1 at 0.8203 0.8582 0.4277; neighbours 4 O at 2.41–2.58 Å, 3 N at 2.42–2.71 Å
Nb ×1 at 0.2686 0.0580 0.3165; neighbours 2 N at 1.89–2.06 Å, 4 O at 1.94–2.25 Å
Nb ×1 at 0.7538 0.0180 0.1161; neighbours 2 N at 1.89–1.95 Å, 4 O at 1.98–2.23 Å
Nb ×1 at 0.7744 0.4030 0.6738; neighbours 5 O at 1.85–2.32 Å, 1 N at 1.89 Å
Nb ×1 at 0.2608 0.4733 0.8863; neighbours 6 O at 1.90–2.08 Å
Nb ×1 at 0.7497 0.5330 0.1226; neighbours 2 N at 1.85–2.03 Å, 4 O at 1.92–2.29 Å
Nb ×1 at 0.2812 0.5829 0.3274; neighbours 4 O at 1.83–2.26 Å, 2 N at 2.05–2.15 Å
Nb ×1 at 0.2457 0.9717 0.8812; neighbours 1 N at 1.82 Å, 5 O at 1.90–2.24 Å
Nb ×1 at 0.7795 0.9220 0.6706; neighbours 4 N at 1.86–2.22 Å, 2 O at 2.11–2.41 Å
N ×1 at 0.4642 0.0323 0.1866; neighbours 2 Nb at 1.89–2.06 Å, 2 La at 2.48–2.56 Å
N ×1 at 0.6930 0.1837 0.7004; neighbours 2 Nb at 1.89–2.12 Å, 2 La at 2.66–2.74 Å
N ×1 at 0.4586 0.5635 0.1852; neighbours 2 Nb at 1.85–2.15 Å, 2 La at 2.45–2.56 Å
N ×1 at 0.5481 0.8741 0.5704; neighbours 1 Nb at 1.87 Å, 3 La at 2.45 Å
N ×1 at 0.8165 0.7745 0.0997; neighbours 2 Nb at 1.95–2.03 Å, 3 La at 2.52–3.12 Å
N ×1 at 0.1985 0.8239 0.3033; neighbours 2 Nb at 1.89–2.05 Å, 2 La at 2.71–2.75 Å
N ×1 at 0.9594 0.9745 0.8187; neighbours 2 Nb at 1.82–2.22 Å, 2 La at 2.42–2.55 Å
N ×1 at 0.0379 0.9133 0.5842; neighbours 1 Nb at 1.86 Å, 3 La at 2.42–2.47 Å
O ×1 at 0.5346 0.0903 0.4088; neighbours 1 Nb at 1.94 Å, 3 La at 2.49 Å
O ×1 at 0.3211 0.2278 0.8891; neighbours 2 Nb at 1.99–2.07 Å, 3 La at 2.50–3.16 Å
O ×1 at 0.0456 0.1320 0.4240; neighbours 1 Nb at 1.95 Å, 3 La at 2.42–2.55 Å
O ×1 at 0.0673 0.0408 0.0187; neighbours 2 Nb at 2.11–2.23 Å, 4 La at 2.43–3.39 Å
O ×1 at 0.9776 0.1159 0.2226; neighbours 2 Nb at 1.98–2.16 Å, 3 La at 2.58–3.39 Å
O ×1 at 0.0625 0.3806 0.6081; neighbours 1 Nb at 1.85 Å, 3 La at 2.42–3.40 Å
O ×1 at 0.9554 0.4414 0.8197; neighbours 2 Nb at 1.94–2.19 Å, 2 La at 2.46–2.57 Å
O ×1 at 0.6974 0.2759 0.0844; neighbours 2 Nb at 2.06–2.18 Å, 3 La at 2.43–3.20 Å
O ×1 at 0.3385 0.3333 0.3073; neighbours 2 Nb at 1.99–2.25 Å, 3 La at 2.52–3.38 Å
O ×1 at 0.5684 0.4113 0.5611; neighbours 1 Nb at 1.92 Å, 3 La at 2.58–2.65 Å
O ×1 at 0.5414 0.5235 0.9785; neighbours 2 Nb at 2.01–2.25 Å, 4 La at 2.52–3.33 Å
O ×1 at 0.4593 0.5012 0.7766; neighbours 2 Nb at 1.90–2.32 Å, 2 La at 2.67–2.88 Å
O ×1 at 0.9649 0.4981 0.2285; neighbours 2 Nb at 1.92–2.26 Å, 2 La at 2.67–2.81 Å
O ×1 at 0.0579 0.4662 0.0145; neighbours 2 Nb at 2.08–2.29 Å, 4 La at 2.48–3.39 Å
O ×1 at 0.0613 0.5859 0.4356; neighbours 1 Nb at 1.92 Å, 3 La at 2.54–2.67 Å
O ×1 at 0.8453 0.6734 0.7005; neighbours 2 Nb at 2.11–2.17 Å, 2 La at 2.47–2.64 Å
O ×1 at 0.1941 0.7267 0.9147; neighbours 2 Nb at 2.04–2.09 Å, 3 La at 2.48–3.18 Å
O ×1 at 0.5605 0.6148 0.3975; neighbours 1 Nb at 1.83 Å, 3 La at 2.41–3.35 Å
O ×1 at 0.4571 0.8750 0.7798; neighbours 2 Nb at 1.90–2.41 Å, 2 La at 2.56–2.79 Å
O ×1 at 0.5651 0.9743 0.9807; neighbours 2 Nb at 2.09–2.24 Å, 4 La at 2.46–3.34 Å
Volume 149.7 Å³ per formula unit, formation energy -2910 kJ/mol

---

### La2Nb2N2O5
Space group P1 (No. 1), 44 atoms in the conventional cell
Cell: a = 5.652 Å, b = 7.956 Å, c = 13.497 Å, α = 81.68 °, β = 88.86 °, γ = 89.93 °
La ×1 at 0.6659 0.8613 0.5694; neighbours 5 O at 2.43–2.64 Å, 2 N at 2.44–2.47 Å
La ×1 at 0.2390 0.7813 0.9062; neighbours 3 N at 2.36–3.47 Å, 8 O at 2.47–3.14 Å
La ×1 at 0.7437 0.7253 0.1195; neighbours 10 O at 2.39–3.33 Å, 2 N at 2.59–3.25 Å
La ×1 at 0.2244 0.6694 0.3686; neighbours 9 O at 2.42–3.36 Å
La ×1 at 0.7170 0.3278 0.6197; neighbours 3 N at 2.41–2.63 Å, 6 O at 2.59–3.29 Å
La ×1 at 0.2490 0.2717 0.8825; neighbours 8 O at 2.46–3.35 Å, 4 N at 2.48–3.02 Å
La ×1 at 0.7325 0.2200 0.0965; neighbours 5 O at 2.44–2.90 Å, 5 N at 2.50–3.13 Å
La ×1 at 0.1770 0.1395 0.4290; neighbours 4 O at 2.41–2.64 Å, 3 N at 2.44–2.74 Å
Nb ×1 at 0.7369 0.9444 0.3133; neighbours 2 N at 1.89–1.99 Å, 4 O at 1.99–2.30 Å
Nb ×1 at 0.2602 0.9792 0.1072; neighbours 3 N at 1.93–2.06 Å, 3 O at 2.10–2.18 Å
Nb ×1 at 0.2101 0.5821 0.6723; neighbours 6 O at 1.81–2.41 Å
Nb ×1 at 0.7390 0.5281 0.8843; neighbours 6 O at 1.87–2.24 Å
Nb ×1 at 0.2325 0.4624 0.1177; neighbours 1 N at 1.89 Å, 5 O at 1.91–2.26 Å
Nb ×1 at 0.7155 0.4173 0.3280; neighbours 5 O at 1.84–2.27 Å, 1 N at 2.04 Å
Nb ×1 at 0.7431 0.0355 0.8758; neighbours 3 N at 1.83–2.19 Å, 3 O at 2.12–2.36 Å
Nb ×1 at 0.2170 0.0709 0.6742; neighbours 4 N at 1.87–2.40 Å, 2 O at 2.09–2.18 Å
N ×1 at 0.5299 0.9677 0.1941; neighbours 2 Nb at 1.94–1.99 Å, 2 La at 2.50–2.59 Å
N ×1 at 0.5473 0.1215 0.7746; neighbours 2 Nb at 1.83–2.40 Å, 3 La at 2.61–3.47 Å
N ×1 at 0.4594 0.0344 0.9889; neighbours 2 Nb at 1.93–2.19 Å, 4 La at 2.51–3.25 Å
N ×1 at 0.4452 0.1247 0.5693; neighbours 1 Nb at 1.90 Å, 3 La at 2.41–2.44 Å
N ×1 at 0.1792 0.2316 0.1074; neighbours 2 Nb at 1.89–2.06 Å, 3 La at 2.53–3.13 Å
N ×1 at 0.8034 0.1793 0.3014; neighbours 2 Nb at 1.89–2.04 Å, 2 La at 2.74–2.78 Å
N ×1 at 0.0590 0.0268 0.8210; neighbours 2 Nb at 1.92–2.14 Å, 2 La at 2.36–2.48 Å
N ×1 at 0.9591 0.0826 0.5893; neighbours 1 Nb at 1.87 Å, 3 La at 2.45 Å
O ×1 at 0.4645 0.9073 0.4102; neighbours 1 Nb at 1.99 Å, 3 La at 2.43–2.50 Å
O ×1 at 0.3069 0.8132 0.6985; neighbours 2 Nb at 2.00–2.09 Å, 2 La at 2.64–2.80 Å
O ×1 at 0.6858 0.7693 0.8930; neighbours 2 Nb at 1.96–2.12 Å, 3 La at 2.53–3.14 Å
O ×1 at 0.9490 0.8663 0.4283; neighbours 1 Nb at 2.01 Å, 3 La at 2.42–2.53 Å
O ×1 at 0.9530 0.9585 0.0252; neighbours 2 Nb at 2.10–2.36 Å, 4 La at 2.39–3.35 Å
O ×1 at 0.0190 0.8747 0.2291; neighbours 2 Nb at 2.06–2.18 Å, 2 La at 2.57–2.60 Å
O ×1 at 0.9270 0.6190 0.6134; neighbours 1 Nb at 1.81 Å, 2 La at 2.44–2.59 Å
O ×1 at 0.0525 0.5638 0.8198; neighbours 2 Nb at 1.96–2.15 Å, 2 La at 2.47–2.61 Å
O ×1 at 0.3109 0.7237 0.0876; neighbours 2 Nb at 2.11 Å, 3 La at 2.47–3.23 Å
O ×1 at 0.6541 0.6641 0.3041; neighbours 2 Nb at 1.98–2.30 Å, 3 La at 2.51–3.36 Å
O ×1 at 0.4215 0.5875 0.5639; neighbours 1 Nb at 1.87 Å, 3 La at 2.59–2.87 Å
O ×1 at 0.4744 0.4707 0.9822; neighbours 2 Nb at 1.98–2.26 Å, 4 La at 2.57–3.33 Å
O ×1 at 0.5446 0.5029 0.7770; neighbours 2 Nb at 1.87–2.41 Å, 2 La at 2.71–2.86 Å
O ×1 at 0.0307 0.5024 0.2269; neighbours 2 Nb at 1.91–2.27 Å, 2 La at 2.69–2.73 Å
O ×1 at 0.9673 0.5361 0.0170; neighbours 2 Nb at 2.07–2.24 Å, 4 La at 2.51–3.35 Å
O ×1 at 0.9207 0.4149 0.4358; neighbours 1 Nb at 1.88 Å, 3 La at 2.64–2.71 Å
O ×1 at 0.1609 0.3349 0.6955; neighbours 2 Nb at 1.97–2.18 Å, 3 La at 2.56–3.29 Å
O ×1 at 0.8188 0.2793 0.9131; neighbours 2 Nb at 2.01–2.12 Å, 3 La at 2.46–3.26 Å
O ×1 at 0.5462 0.4386 0.1806; neighbours 2 Nb at 1.98–2.21 Å, 2 La at 2.44–2.56 Å
O ×1 at 0.4220 0.3881 0.3888; neighbours 1 Nb at 1.84 Å, 2 La at 2.41–2.48 Å
Volume 150.1 Å³ per formula unit, formation energy -2900 kJ/mol

---

### LaN3O13
Space group P-1 (No. 2), 34 atoms in the conventional cell
Cell: a = 6.165 Å, b = 7.701 Å, c = 10.367 Å, α = 82.86 °, β = 80.51 °, γ = 67.49 °
La ×2 at 0.0681 0.8147 0.2552; neighbours 12 O at 2.55–3.24 Å
N ×2 at 0.6979 0.6543 0.2419; neighbours 3 O at 1.24–1.26 Å
N ×2 at 0.2416 0.8909 0.4855; neighbours 3 O at 1.24–1.26 Å
N ×2 at 0.7438 0.0780 0.0162; neighbours 3 O at 1.24–1.26 Å
O ×2 at 0.7097 0.7190 0.3451; neighbours 1 N at 1.26 Å, 1 La at 2.59 Å
O ×2 at 0.1266 0.3850 0.8440; neighbours 1 N at 1.25 Å, 1 La at 2.66 Å
O ×2 at 0.5156 0.6320 0.2251; neighbours 1 N at 1.24 Å, 1 La at 2.56 Å
O ×2 at 0.2070 0.7404 0.4872; neighbours 1 N at 1.25 Å, 1 La at 2.61 Å
O ×2 at 0.8151 0.2137 0.9925; neighbours 1 N at 1.26 Å, 1 La at 2.56 Å
O ×2 at 0.2727 0.9450 0.5865; neighbours 1 N at 1.24 Å, 1 La at 2.68 Å
O ×2 at 0.7131 0.0142 0.1312; neighbours 1 N at 1.25 Å, 1 La at 2.58 Å
O ×2 at 0.2380 0.9891 0.3791; neighbours 1 N at 1.26 Å, 1 La at 2.55 Å
O ×2 at 0.7117 0.0092 0.9222; neighbours 1 N at 1.24 Å, 1 La at 2.65 Å
O ×2 at 0.9106 0.2156 0.2298; neighbours 1 La at 2.85 Å
O ×2 at 0.3162 0.3225 0.2577; neighbours 2 O at 1.25–1.28 Å
O ×2 at 0.2095 0.4333 0.3495; neighbours 1 O at 1.28 Å, 1 La at 2.82 Å
O ×2 at 0.6628 0.6007 0.8553; neighbours 1 O at 1.25 Å, 1 La at 3.24 Å
Volume 223.7 Å³ per formula unit, formation energy -861 kJ/mol